# Relaxed crystal structures (computed, machine-learned potential, ±0.07 eV per atom)

### SrFe2P2
Space group I4/mmm (No. 139), 10 atoms in the conventional cell
Cell: a = 3.812 Å, c = 11.395 Å
Sr ×2 at 0.5000 0.5000 0.5000; neighbours 8 P at 3.19 Å, 8 Fe at 3.43 Å, 4 Sr at 3.81 Å
Fe ×4 at 0.0000 0.5000 0.2500; neighbours 4 P at 2.22 Å, 4 Fe at 2.70 Å, 4 Sr at 3.43 Å
P ×4 at 0.5000 0.5000 0.1502; neighbours 4 Fe at 2.22 Å, 4 Sr at 3.19 Å
Volume 82.8 Å³ per formula unit, formation energy −4.03 eV per formula unit
Same arrangement of atoms: EuFe2P2, KRu2P2

### Ta4FeP
Space group P4/mcc (No. 124), 12 atoms in the conventional cell
Cell: a = 6.078 Å, c = 5.047 Å
Ta ×8 at 0.8325 0.6587 0.5000; neighbours 2 Fe at 2.57 Å, 2 P at 2.63 Å, 11 Ta at 2.80–3.27 Å
Fe ×2 at 0.5000 0.5000 0.7500; neighbours 2 Fe at 2.52 Å, 8 Ta at 2.57 Å
P ×2 at 0.0000 0.0000 0.7500; neighbours 2 P at 2.52 Å, 8 Ta at 2.63 Å
Volume 93.2 Å³ per formula unit, formation energy −2.56 eV per formula unit
Same arrangement of atoms: Nb4NiSi, Nb4FeP, Nb4CuSi, Nb4CoSi

### Tb2Fe12P7
Space group P-6 (No. 174), 21 atoms in the conventional cell
Cell: a = 8.993 Å, c = 3.638 Å
Tb ×1 at 0.3333 0.6667 0.0000; neighbours 9 P at 2.85–3.71 Å, 12 Fe at 2.99–3.16 Å, 2 Tb at 3.64 Å
Tb ×1 at 0.6667 0.3333 0.5000; neighbours 9 P at 2.82–3.76 Å, 12 Fe at 2.97–3.51 Å, 2 Tb at 3.64 Å
Fe ×3 at 0.6295 0.5739 0.0000; neighbours 4 P at 2.25–2.30 Å, 5 Fe at 2.45–2.77 Å, 3 Tb at 2.97–3.16 Å
Fe ×3 at 0.1188 0.8454 0.0000; neighbours 4 P at 2.14–2.28 Å, 7 Fe at 2.45–2.69 Å, 1 Tb at 3.07 Å
Fe ×3 at 0.0482 0.6149 0.5000; neighbours 4 P at 2.26–2.31 Å, 5 Fe at 2.59–2.64 Å, 3 Tb at 2.99–3.08 Å
Fe ×3 at 0.8804 0.7833 0.5000; neighbours 5 P at 2.29–2.54 Å, 9 Fe at 2.62–2.93 Å, 1 Tb at 3.51 Å
P ×3 at 0.8871 0.5893 0.0000; neighbours 7 Fe at 2.20–2.54 Å, 3 Tb at 2.82–3.71 Å
P ×3 at 0.2880 0.8853 0.5000; neighbours 7 Fe at 2.27–2.31 Å, 3 Tb at 2.85–3.76 Å
P ×1 at 0.0000 0.0000 0.0000; neighbours 9 Fe at 2.14–2.48 Å
Volume 254.8 Å³ per formula unit, formation energy −13.96 eV per formula unit
Same arrangement of atoms: Nd2Ni12P7, Pr2Ni12As7, Ce2Ni12P7, Nd2Co12P7

### TbFe5P3
Space group Pnma (No. 62), 36 atoms in the conventional cell
Cell: a = 11.878 Å, b = 3.658 Å, c = 10.325 Å
Tb ×4 at 0.7047 0.7500 0.5802; neighbours 7 P at 2.79–3.69 Å, 12 Fe at 2.95–3.61 Å, 2 Tb at 3.66 Å
Fe ×4 at 0.9882 0.7500 0.7068; neighbours 5 P at 2.28–2.57 Å, 8 Fe at 2.60–2.78 Å, 2 Tb at 3.38–3.61 Å
Fe ×4 at 0.4901 0.7500 0.4053; neighbours 4 P at 2.26–2.31 Å, 5 Fe at 2.55–2.76 Å, 3 Tb at 2.95–3.12 Å
Fe ×4 at 0.1758 0.7500 0.2196; neighbours 4 P at 2.23–2.36 Å, 5 Fe at 2.54–2.78 Å, 3 Tb at 3.10 Å
Fe ×4 at 0.7004 0.7500 0.8749; neighbours 4 P at 2.31 Å, 5 Fe at 2.54–2.66 Å, 3 Tb at 3.02–3.04 Å
Fe ×4 at 0.9331 0.7500 0.4633; neighbours 4 P at 2.17–2.24 Å, 7 Fe at 2.54–2.70 Å, 1 Tb at 2.97 Å
P ×4 at 0.1134 0.7500 0.4235; neighbours 7 Fe at 2.18–2.57 Å, 2 Tb at 2.83 Å
P ×4 at 0.8709 0.7500 0.2654; neighbours 7 Fe at 2.17–2.50 Å, 2 Tb at 2.79 Å
P ×4 at 0.3949 0.7500 0.5999; neighbours 7 Fe at 2.28–2.36 Å, 3 Tb at 2.86–3.69 Å
Volume 112.2 Å³ per formula unit, formation energy −6.27 eV per formula unit

### ThFe4P2
Space group Pnnm (No. 58), 42 atoms in the conventional cell
Cell: a = 10.693 Å, b = 14.272 Å, c = 3.735 Å
Th ×4 at 0.8766 0.7266 0.5000; neighbours 7 P at 2.90–3.65 Å, 12 Fe at 2.99–4.06 Å, 3 Th at 3.73–4.12 Å
Th ×2 at 0.0000 0.0000 0.5000; neighbours 6 P at 2.90–2.95 Å, 10 Fe at 3.05–3.20 Å, 4 Th at 3.73–4.12 Å
Fe ×4 at 0.5775 0.9443 0.0000; neighbours 9 Fe at 2.30–2.62 Å, 3 P at 2.44–3.04 Å, 2 Th at 3.25–4.06 Å
Fe ×4 at 0.0939 0.4462 0.0000; neighbours 2 P at 2.35–2.41 Å, 8 Fe at 2.44–2.62 Å, 2 Th at 3.11 Å
Fe ×4 at 0.7623 0.0369 0.0000; neighbours 3 P at 2.33–2.36 Å, 6 Fe at 2.38–2.64 Å, 3 Th at 3.09–3.20 Å
Fe ×4 at 0.9287 0.1732 0.0000; neighbours 4 P at 2.31–2.50 Å, 3 Fe at 2.64–2.73 Å, 5 Th at 3.14–3.35 Å
Fe ×4 at 0.3250 0.2113 0.0000; neighbours 4 P at 2.27–2.33 Å, 5 Fe at 2.45–2.73 Å, 3 Th at 2.99–3.20 Å
Fe ×4 at 0.7361 0.9188 0.5000; neighbours 4 P at 2.16–3.10 Å, 7 Fe at 2.45–2.71 Å, 2 Th at 3.05–3.13 Å
P ×4 at 0.3508 0.6144 0.5000; neighbours 6 Fe at 2.28–3.04 Å, 4 Th at 2.95 Å
P ×4 at 0.2065 0.8683 0.5000; neighbours 7 Fe at 2.27–3.10 Å, 3 Th at 2.90–2.94 Å
P ×4 at 0.5676 0.8348 0.5000; neighbours 7 Fe at 2.16–2.44 Å, 3 Th at 2.90–3.65 Å
Volume 95.0 Å³ per formula unit, formation energy −4.54 eV per formula unit

### ThFe5P3
Space group Pnma (No. 62), 36 atoms in the conventional cell
Cell: a = 11.960 Å, b = 3.748 Å, c = 10.390 Å
Th ×4 at 0.2962 0.2500 0.4207; neighbours 8 P at 2.87–3.71 Å, 12 Fe at 2.97–3.67 Å, 2 Th at 3.75 Å
Fe ×4 at 0.8001 0.2500 0.3776; neighbours 4 P at 2.29–2.34 Å, 5 Fe at 2.63–2.65 Å, 3 Th at 3.04–3.10 Å
Fe ×4 at 0.0092 0.2500 0.2966; neighbours 5 P at 2.27–2.60 Å, 8 Fe at 2.57–2.80 Å, 2 Th at 3.40–3.67 Å
Fe ×4 at 0.5116 0.2500 0.5977; neighbours 4 P at 2.34–2.40 Å, 5 Fe at 2.54–2.80 Å, 3 Th at 2.97–3.16 Å
Fe ×4 at 0.1703 0.7500 0.2240; neighbours 4 P at 2.21–2.37 Å, 5 Fe at 2.54–2.79 Å, 3 Th at 3.16–3.18 Å
Fe ×4 at 0.5664 0.2500 0.9654; neighbours 4 P at 2.16–2.25 Å, 7 Fe at 2.56–2.72 Å, 1 Th at 2.99 Å
P ×4 at 0.6107 0.7500 0.0744; neighbours 7 Fe at 2.16–2.60 Å, 2 Th at 2.90 Å
P ×4 at 0.1358 0.2500 0.7261; neighbours 7 Fe at 2.16–2.56 Å, 3 Th at 2.87–3.71 Å
P ×4 at 0.8952 0.7500 0.8927; neighbours 7 Fe at 2.27–2.40 Å, 3 Th at 2.94–3.70 Å
Volume 116.4 Å³ per formula unit, formation energy −6.13 eV per formula unit

### TiFeP
Space group P-62m (No. 189), 9 atoms in the conventional cell
Cell: a = 5.989 Å, c = 3.555 Å
Ti ×3 at 0.5813 0.5813 0.5000; neighbours 5 P at 2.51–2.53 Å, 6 Fe at 2.69–2.81 Å, 6 Ti at 3.11–3.55 Å
Fe ×3 at 0.2440 0.2440 0.0000; neighbours 4 P at 2.30 Å, 2 Fe at 2.53 Å, 6 Ti at 2.69–2.81 Å
P ×1 at 0.0000 0.0000 0.5000; neighbours 6 Fe at 2.30 Å, 3 Ti at 2.51 Å
P ×2 at 0.6667 0.3333 0.0000; neighbours 3 Fe at 2.31 Å, 6 Ti at 2.53 Å
Volume 36.8 Å³ per formula unit, formation energy −3.04 eV per formula unit
Same arrangement of atoms: YbPdAs, CoNiP, MnRhP, ErMnGa

### TmFe5P3
Space group Pnma (No. 62), 36 atoms in the conventional cell
Cell: a = 11.831 Å, b = 3.634 Å, c = 10.266 Å
Tm ×4 at 0.2051 0.2500 0.0799; neighbours 7 P at 2.77–3.69 Å, 12 Fe at 2.94–3.60 Å, 2 Tm at 3.63 Å
Fe ×4 at 0.4882 0.2500 0.2073; neighbours 5 P at 2.28–2.56 Å, 8 Fe at 2.59–2.76 Å, 2 Tm at 3.37–3.60 Å
Fe ×4 at 0.9895 0.2500 0.9059; neighbours 4 P at 2.24–2.28 Å, 5 Fe at 2.55–2.74 Å, 3 Tm at 2.94–3.11 Å
Fe ×4 at 0.6758 0.2500 0.7198; neighbours 4 P at 2.21–2.35 Å, 5 Fe at 2.53–2.76 Å, 3 Tm at 3.09 Å
Fe ×4 at 0.2005 0.2500 0.3751; neighbours 4 P at 2.30 Å, 5 Fe at 2.53–2.65 Å, 3 Tm at 3.00–3.03 Å
Fe ×4 at 0.4330 0.2500 0.9630; neighbours 4 P at 2.18–2.23 Å, 7 Fe at 2.53–2.69 Å, 1 Tm at 2.95 Å
P ×4 at 0.6143 0.2500 0.9231; neighbours 7 Fe at 2.18–2.56 Å, 2 Tm at 2.81 Å
P ×4 at 0.3702 0.2500 0.7636; neighbours 7 Fe at 2.18–2.49 Å, 2 Tm at 2.77 Å
P ×4 at 0.8937 0.2500 0.0989; neighbours 7 Fe at 2.28–2.35 Å, 3 Tm at 2.83–3.69 Å
Volume 110.4 Å³ per formula unit, formation energy −6.34 eV per formula unit

---

# Relaxed crystal structure

### U2Fe12P7
Space group P-6 (No. 174), 21 atoms in the conventional cell
Cell: a = 8.978 Å, c = 3.620 Å
U ×1 at 0.3333 0.6667 0.5000; neighbours 9 P at 2.87–3.68 Å, 12 Fe at 2.92–3.22 Å, 2 U at 3.62 Å
U ×1 at 0.6667 0.3333 0.0000; neighbours 9 P at 2.85–3.72 Å, 12 Fe at 2.90–3.44 Å, 2 U at 3.62 Å
Fe ×3 at 0.1523 0.2750 0.5000; neighbours 4 P at 2.14–2.26 Å, 7 Fe at 2.49–2.70 Å, 1 U at 3.05 Å
Fe ×3 at 0.3819 0.4388 0.0000; neighbours 4 P at 2.23–2.29 Å, 5 Fe at 2.58–2.65 Å, 3 U at 2.92–3.14 Å
Fe ×3 at 0.4345 0.0655 0.5000; neighbours 4 P at 2.23–2.32 Å, 5 Fe at 2.49–2.75 Å, 3 U at 2.90–3.22 Å
Fe ×3 at 0.2244 0.1028 0.0000; neighbours 5 P at 2.26–2.52 Å, 9 Fe at 2.61–3.03 Å, 1 U at 3.44 Å
P ×3 at 0.1100 0.4002 0.0000; neighbours 7 Fe at 2.23–2.32 Å, 3 U at 2.87–3.72 Å
P ×1 at 0.0000 0.0000 0.5000; neighbours 9 Fe at 2.14–2.52 Å
P ×3 at 0.4062 0.2982 0.5000; neighbours 7 Fe at 2.18–2.48 Å, 3 U at 2.85–3.68 Å
Volume 252.7 Å³ per formula unit, formation energy -13.74 eV per formula unit